EVP2O8 (P2_1/m), E = Mn, Fe, Co and Ni (calculated, machine-learned potential, ±0.03 eV per atom)

{"compound": "MnVP2O8", "a (Å)": "4.769", "b (Å)": "5.767", "c (Å)": "9.881", "β (°)": "91.3", "formation energy from the elements (eV per formula unit)": "-29.36"}
{"compound": "FeVP2O8", "a (Å)": "4.793", "b (Å)": "5.743", "c (Å)": "9.829", "β (°)": "90.4", "formation energy from the elements (eV per formula unit)": "-28.65"}
{"compound": "CoVP2O8", "a (Å)": "4.775", "b (Å)": "5.779", "c (Å)": "9.687", "β (°)": "91.5", "formation energy from the elements (eV per formula unit)": "-27.50"}
{"compound": "NiVP2O8", "a (Å)": "4.676", "b (Å)": "5.664", "c (Å)": "9.703", "β (°)": "90.7", "formation energy from the elements (eV per formula unit)": "-27.29"}

* * *

Crystal structures (±0.05 eV per atom)

### VP2O7
Space group P-1 (No. 2), 20 atoms in the conventional cell
Cell: a = 6.096 Å, b = 6.282 Å, c = 6.790 Å, α = 88.95 °, β = 66.52 °, γ = 85.27 °
V ×2 at 0.0913 0.6498 0.8010; neighbours 6 O at 1.82–2.07 Å
P ×2 at 0.3325 0.3908 0.3567; neighbours 4 O at 1.51–1.56 Å
P ×2 at 0.2436 0.1356 0.7532; neighbours 4 O at 1.45–1.60 Å
O ×2 at 0.4018 0.6115 0.7894; neighbours 1 P at 1.52 Å, 1 V at 1.86 Å
O ×2 at 0.5432 0.8917 0.2011; neighbours 1 P at 1.45 Å
O ×2 at 0.9039 0.0570 0.2201; neighbours 1 P at 1.53 Å, 1 V at 1.85 Å
O ×2 at 0.2942 0.1967 0.5093; neighbours 2 P at 1.56–1.60 Å
O ×2 at 0.2008 0.3557 0.2117; neighbours 1 P at 1.53 Å, 1 V at 1.82 Å
O ×2 at 0.0615 0.3305 0.8825; neighbours 1 P at 1.59 Å, 2 V at 1.97–2.07 Å
O ×2 at 0.2332 0.5915 0.4915; neighbours 1 P at 1.51 Å, 1 V at 1.96 Å
Volume 118.8 Å³ per formula unit, formation energy -23.64 eV per formula unit

### Zn4Mn5Te3O18
Space group C2/c (No. 15), 120 atoms in the conventional cell
Cell: a = 15.025 Å, b = 8.876 Å, c = 10.500 Å, β = 92.73 °
Mn ×8 at 0.8579 0.1387 0.7446; neighbours 6 O at 2.03–2.54 Å
Mn ×8 at 0.6603 0.7813 0.0566; neighbours 6 O at 2.04–2.52 Å
Mn ×4 at 0.5000 0.3045 0.7500; neighbours 6 O at 2.05–2.28 Å
Zn ×8 at 0.7965 0.1434 0.0742; neighbours 4 O at 1.91–2.02 Å
Zn ×8 at 0.4736 0.8503 0.9460; neighbours 5 O at 1.91–2.22 Å
Te ×8 at 0.3368 0.9989 0.6947; neighbours 6 O at 1.88–1.96 Å
Te ×4 at 0.5000 0.5000 0.0000; neighbours 6 O at 1.90–1.94 Å
O ×8 at 0.2592 0.1452 0.6047; neighbours 1 Te at 1.96 Å, 2 Zn at 1.99–2.02 Å, 1 Mn at 2.42 Å
O ×8 at 0.4322 0.6593 0.5729; neighbours 1 Te at 1.92 Å, 2 Mn at 2.17 Å, 1 Zn at 2.22 Å
O ×8 at 0.3994 0.8456 0.2814; neighbours 1 Te at 1.88 Å, 2 Mn at 2.04 Å
O ×8 at 0.0715 0.0252 0.1525; neighbours 1 Te at 1.90 Å, 2 Mn at 2.07–2.14 Å
O ×8 at 0.4183 0.0110 0.0575; neighbours 1 Te at 1.94 Å, 2 Zn at 2.04 Å, 1 Mn at 2.47 Å
O ×8 at 0.4255 0.3377 0.5574; neighbours 1 Te at 1.94 Å, 2 Zn at 1.96–2.18 Å, 1 Mn at 2.28 Å
O ×8 at 0.7490 0.9841 0.1724; neighbours 1 Zn at 1.91 Å, 1 Te at 1.95 Å, 2 Mn at 2.08–2.52 Å
O ×8 at 0.3993 0.8492 0.7929; neighbours 1 Te at 1.90 Å, 1 Zn at 1.91 Å, 1 Mn at 2.03 Å
O ×8 at 0.2745 0.8372 0.6123; neighbours 1 Te at 1.90 Å, 3 Mn at 2.07–2.54 Å
Volume 349.7 Å³ per formula unit, formation energy -51.96 eV per formula unit

### Li10Mn3F16
Space group R-3m (No. 166), 87 atoms in the conventional cell
Cell: a = 5.944 Å, c = 27.941 Å
Li ×18 at 0.6606 0.8303 0.0851; neighbours 6 F at 1.92–2.13 Å
Li ×9 at 0.0000 0.5000 0.0000; neighbours 6 F at 2.02–2.09 Å
Li ×3 at 0.3333 0.6667 0.1667; neighbours 6 F at 1.96 Å
Mn ×6 at 0.6667 0.3333 0.1389; neighbours 4 F at 1.97–2.04 Å
Mn ×3 at 0.6667 0.3333 0.3333; neighbours 6 F at 2.06 Å
F ×18 at 0.8357 0.1643 0.0421; neighbours 1 Mn at 2.06 Å, 4 Li at 2.09 Å
F ×6 at 0.6667 0.3333 0.2118; neighbours 3 Li at 2.02 Å, 1 Mn at 2.04 Å
F ×18 at 0.6282 0.8141 0.2108; neighbours 3 Li at 1.92–1.96 Å, 1 Mn at 1.97 Å
F ×6 at 0.3333 0.6667 0.2950; neighbours 6 Li at 2.02–2.13 Å
Volume 285.0 Å³ per formula unit, formation energy -89.25 eV per formula unit
Same arrangement of atoms: Co10Ge3O16

### Ti5P4O20
Space group P2_12_12_1 (No. 19), 116 atoms in the conventional cell
Cell: a = 7.485 Å, b = 12.825 Å, c = 14.367 Å
Ti ×4 at 0.6082 0.6454 0.6765; neighbours 6 O at 1.71–2.27 Å
Ti ×4 at 0.8765 0.8768 0.9420; neighbours 6 O at 1.90–1.97 Å
Ti ×4 at 0.6495 0.8854 0.5540; neighbours 6 O at 1.71–2.15 Å
Ti ×4 at 0.1488 0.1065 0.2063; neighbours 6 O at 1.71–2.35 Å
Ti ×4 at 0.9057 0.6359 0.8298; neighbours 6 O at 1.70–2.30 Å
P ×4 at 0.4772 0.2564 0.6205; neighbours 4 O at 1.51–1.56 Å
P ×4 at 0.7346 0.4949 0.9999; neighbours 4 O at 1.51–1.56 Å
P ×4 at 0.7611 0.9905 0.2538; neighbours 4 O at 1.51–1.55 Å
P ×4 at 0.4980 0.2443 0.1283; neighbours 4 O at 1.51–1.56 Å
O ×4 at 0.1141 0.9351 0.9433; neighbours 1 P at 1.51 Å, 1 Ti at 1.93 Å
O ×4 at 0.1614 0.9215 0.4372; neighbours 1 P at 1.52 Å, 1 Ti at 1.89 Å
O ×4 at 0.8853 0.6849 0.6919; neighbours 1 P at 1.56 Å, 2 Ti at 2.08–2.15 Å
O ×4 at 0.1394 0.0582 0.5602; neighbours 1 P at 1.51 Å, 1 Ti at 1.90 Å
O ×4 at 0.8569 0.1810 0.4427; neighbours 1 P at 1.51 Å, 1 Ti at 1.90 Å
O ×4 at 0.8834 0.0533 0.1871; neighbours 1 P at 1.55 Å, 2 Ti at 2.08–2.12 Å
O ×4 at 0.1412 0.8112 0.1866; neighbours 1 P at 1.56 Å, 2 Ti at 2.06–2.11 Å
O ×4 at 0.3756 0.4314 0.3035; neighbours 1 P at 1.52 Å, 1 Ti at 1.89 Å
O ×4 at 0.9053 0.1895 0.9445; neighbours 1 P at 1.51 Å, 1 Ti at 1.89 Å
O ×4 at 0.7926 0.9991 0.0022; neighbours 2 Ti at 1.71–1.90 Å
O ×4 at 0.6198 0.4258 0.9331; neighbours 1 P at 1.56 Å, 2 Ti at 2.06–2.09 Å
O ×4 at 0.4659 0.7490 0.1209; neighbours 2 Ti at 1.70–1.97 Å
O ×4 at 0.6183 0.0861 0.8052; neighbours 1 P at 1.53 Å, 1 Ti at 1.88 Å
O ×4 at 0.9106 0.6707 0.1805; neighbours 1 P at 1.52 Å, 1 Ti at 1.88 Å
O ×4 at 0.6405 0.6871 0.3140; neighbours 1 P at 1.52 Å, 1 Ti at 1.91 Å
O ×4 at 0.4649 0.2651 0.8607; neighbours 3 Ti at 1.71–2.35 Å
O ×4 at 0.6217 0.1666 0.0808; neighbours 1 P at 1.52 Å, 1 Ti at 1.88 Å
O ×4 at 0.9061 0.8155 0.0640; neighbours 1 P at 1.51 Å, 1 Ti at 1.93 Å
O ×4 at 0.2316 0.9884 0.2420; neighbours 3 Ti at 1.71–2.30 Å
O ×4 at 0.3308 0.5639 0.1794; neighbours 1 P at 1.51 Å, 1 Ti at 1.93 Å
Volume 344.8 Å³ per formula unit, formation energy -84.80 eV per formula unit

### Rb2KRuF6
Space group I4/mmm (No. 139), 20 atoms in the conventional cell
Cell: a = 6.254 Å, c = 8.968 Å
K ×2 at 0.5000 0.5000 0.0000; neighbours 6 F at 2.46 Å
Rb ×4 at 0.0000 0.5000 0.7500; neighbours 12 F at 3.13–3.16 Å
Ru ×2 at 0.0000 0.0000 0.0000; neighbours 6 F at 1.97–2.02 Å
F ×4 at 0.5000 0.5000 0.7253; neighbours 1 Ru at 2.02 Å, 1 K at 2.46 Å, 4 Rb at 3.13 Å
F ×8 at 0.2778 0.7222 0.5000; neighbours 1 Ru at 1.97 Å, 1 K at 2.46 Å, 4 Rb at 3.16 Å
Volume 175.4 Å³ per formula unit, formation energy -25.67 eV per formula unit
Same arrangement of atoms: Rb2NaPdF6, Cs2AgNbF6, Cs2TlPdF6, Rb2AgNbF6

### NiPdGe2
Space group Pmc2_1 (No. 26), 8 atoms in the conventional cell
Cell: a = 3.440 Å, b = 6.021 Å, c = 5.578 Å
Ni ×2 at 0.5000 0.0568 0.4931; neighbours 6 Ge at 2.37–2.49 Å, 2 Pd at 2.85 Å, 2 Ni at 2.87 Å
Ge ×2 at 0.5000 0.6871 0.3165; neighbours 2 Ni at 2.37–2.43 Å, 4 Pd at 2.52–2.56 Å, 2 Ge at 2.86 Å
Ge ×2 at 0.0000 0.8490 0.6877; neighbours 4 Ni at 2.39–2.49 Å, 2 Pd at 2.45–2.70 Å, 2 Ge at 2.86 Å
Pd ×2 at 0.0000 0.4343 0.5027; neighbours 6 Ge at 2.45–2.70 Å, 2 Ni at 2.85 Å, 4 Pd at 2.90–3.44 Å
Volume 57.8 Å³ per formula unit, formation energy -1.60 eV per formula unit

### K3In
Space group Pm-3m (No. 221), 4 atoms in the conventional cell
Cell: a = 5.725 Å
K ×3 at 0.0000 0.5000 0.5000; neighbours 8 K at 4.05 Å, 4 In at 4.05 Å
In ×1 at 0.0000 0.0000 0.0000; neighbours 12 K at 4.05 Å
Volume 187.6 Å³ per formula unit, formation energy 0.32 eV per formula unit
Same arrangement of atoms: Mg3Mn, ZnTl3, Sc3Al, Ti3Nb

### NaMgCu2O3
Space group C2/m (No. 12), 14 atoms in the conventional cell
Cell: a = 9.746 Å, b = 3.997 Å, c = 7.083 Å, β = 124.68 °
Na ×2 at 0.5000 0.5000 0.0000; neighbours 2 O at 2.25 Å
Mg ×2 at 0.5000 0.5000 0.5000; neighbours 4 O at 1.98–2.00 Å
Cu ×4 at 0.3468 0.0000 0.1647; neighbours 4 O at 1.96–2.01 Å
O ×4 at 0.6438 0.5000 0.8397; neighbours 1 Mg at 1.98 Å, 3 Cu at 2.00 Å, 1 Na at 2.25 Å
O ×2 at 0.5000 0.0000 0.5000; neighbours 2 Cu at 1.96 Å, 2 Mg at 2.00 Å
Volume 113.4 Å³ per formula unit, formation energy -8.80 eV per formula unit